Crystal structure (computed, ±1.2 kcal/mol per atom)

### C2H8NO4P
Space group I-4 (No. 82), 128 atoms in the conventional cell
Cell: a = 10.558 Å, c = 10.057 Å
P ×8 at 0.1882 0.0546 0.5071; neighbours 4 O at 1.48–1.61 Å
H ×8 at 0.5715 0.3186 0.7189; neighbours 1 O at 0.98 Å
H ×8 at 0.7005 0.2404 0.3656; neighbours 1 N at 1.03 Å
H ×8 at 0.5858 0.2643 0.2526; neighbours 1 N at 1.04 Å
H ×8 at 0.6108 0.3690 0.3755; neighbours 1 N at 1.03 Å
H ×8 at 0.4762 0.1386 0.6255; neighbours 1 C at 1.09 Å
H ×8 at 0.6401 0.1578 0.5916; neighbours 1 C at 1.09 Å
H ×8 at 0.5129 0.1059 0.3910; neighbours 1 C at 1.08 Å
H ×8 at 0.4233 0.2458 0.4134; neighbours 1 C at 1.09 Å
C ×8 at 0.5461 0.1987 0.5760; neighbours 2 H at 1.09 Å, 1 O at 1.43 Å, 1 C at 1.50 Å
C ×8 at 0.5148 0.2016 0.4302; neighbours 2 H at 1.08 Å, 1 N at 1.48 Å, 1 C at 1.50 Å
N ×8 at 0.6094 0.2741 0.3523; neighbours 3 H at 1.03 Å, 1 C at 1.48 Å
O ×8 at 0.1234 0.9289 0.5663; neighbours 2 P at 1.61 Å
O ×8 at 0.7286 0.6286 0.1253; neighbours 1 P at 1.48 Å
O ×8 at 0.2793 0.0236 0.4005; neighbours 1 P at 1.48 Å
O ×8 at 0.5419 0.3246 0.6268; neighbours 1 H at 0.98 Å, 1 C at 1.43 Å
Volume 140.1 Å³ per formula unit, formation energy −343 kcal/mol